Lowest-energy products of mixtures of solids, 0 K (computed, machine-learned potential)

SiBr4 + 4 K ⟶ Si + 4 KBr   -1097 ± 17 kJ/mol
VF5 + EuF2 ⟶ EuF3 + VF4   -282 ± 6 kJ/mol
ThSe2 + PtSe2: no products of lower energy found
SiF4 + CaF2: no products of lower energy found
3 NiBr2 + 2 Al ⟶ 3 Ni + 2 AlBr3   -378 ± 20 kJ/mol
2 AgBr + Eu ⟶ 2 Ag + EuBr2   -512 ± 10 kJ/mol


SiBr4 + KBr: no products of lower energy found
OsCl4 + ScCl3: no products of lower energy found
PtSe2 + PdSe: no products of lower energy found
3 OsO2 + 4 Er -> 3 Os + 2 Er2O3   −704 ± 6 kcal/mol
Hg2Br2 + PbBr2: no products of lower energy found
PbSe + Mg -> Pb + MgSe   −47 ± 3 kcal/mol